Relaxed crystal structure (computed, ±0.7 kcal/mol per atom)

### MnBiPO5
Space group P2_1/c (No. 14), 32 atoms in the conventional cell
Cell: a = 5.328 Å, b = 11.297 Å, c = 7.576 Å, β = 112.38 °
Mn ×4 at 0.9418 0.9094 0.3092; neighbours 6 O at 2.08–2.24 Å
Bi ×4 at 0.4343 0.4039 0.8134; neighbours 6 O at 2.12–2.75 Å
P ×4 at 0.3095 0.8500 0.0180; neighbours 4 O at 1.53 Å
O ×4 at 0.2222 0.5814 0.3294; neighbours 1 P at 1.53 Å, 1 Mn at 2.22 Å, 1 Bi at 2.46 Å
O ×4 at 0.1764 0.7271 0.9905; neighbours 1 P at 1.54 Å, 1 Mn at 2.13 Å, 1 Bi at 2.52 Å
O ×4 at 0.2661 0.0234 0.5155; neighbours 2 Bi at 2.12–2.21 Å, 2 Mn at 2.17–2.24 Å
O ×4 at 0.2299 0.5781 0.6627; neighbours 1 P at 1.55 Å, 1 Mn at 2.22 Å, 1 Bi at 2.33 Å
O ×4 at 0.6174 0.8281 0.0943; neighbours 1 P at 1.54 Å, 1 Mn at 2.08 Å, 1 Bi at 2.75 Å
Volume 105.4 Å³ per formula unit, formation energy -397 kcal/mol